Relaxed crystal structures (calculated, ±5 kJ/mol per atom)

Hg3Tl
Space group Pm-3m (No. 221), 4 atoms in the conventional cell
Cell: a = 4.600 Å
Tl ×1 at 0.0000 0.0000 0.0000
Hg ×3 at 0.0000 0.5000 0.5000
Volume 97.3 Å³ per formula unit, formation energy 3 kJ/mol

---

PrAl2Ge2
Space group P-3m1 (No. 164), 5 atoms in the conventional cell
Cell: a = 4.246 Å, c = 6.871 Å
Pr ×1 at 0.0000 0.0000 0.5000
Al ×2 at 0.3333 0.6667 0.1403
Ge ×2 at 0.3333 0.6667 0.7657
Volume 107.3 Å³ per formula unit, formation energy -255 kJ/mol